Crystal structure (calculated, ±5 kJ/mol per atom)

### DyTiFe11
Space group Imm2 (No. 44), 26 atoms in the conventional cell
Cell: a = 4.764 Å, b = 8.481 Å, c = 8.497 Å
Dy ×2 at 0.0000 0.0000 0.0059; neighbours 19 Fe at 2.96–3.26 Å, 1 Ti at 3.17 Å, 2 Dy at 4.76 Å
Ti ×2 at 0.0000 0.0000 0.6323; neighbours 13 Fe at 2.36–2.90 Å, 1 Dy at 3.17 Å
Fe ×2 at 0.5000 0.0000 0.2300; neighbours 10 Fe at 2.43–2.67 Å, 2 Dy at 3.05 Å
Fe ×2 at 0.5000 0.0000 0.7745; neighbours 8 Fe at 2.45–2.64 Å, 2 Ti at 2.67 Å, 2 Dy at 3.09 Å
Fe ×4 at 0.0000 0.2854 0.4993; neighbours 9 Fe at 2.44–2.72 Å, 1 Ti at 2.67 Å, 2 Dy at 3.00 Å
Fe ×8 at 0.2489 0.2486 0.2512; neighbours 9 Fe at 2.37–2.61 Å, 1 Ti at 2.65 Å, 2 Dy at 3.19–3.26 Å
Fe ×2 at 0.0000 0.0000 0.3542; neighbours 1 Ti at 2.36 Å, 12 Fe at 2.57–2.95 Å, 1 Dy at 2.96 Å
Fe ×4 at 0.5000 0.8559 0.4999; neighbours 11 Fe at 2.44–2.95 Å, 2 Ti at 2.90 Å, 1 Dy at 3.02 Å
Volume 171.6 Å³ per formula unit, formation energy -49 kJ/mol

* * *

Crystal structures (±0.05 eV per atom)

DyV2Fe10
Space group Immm (No. 71), 26 atoms in the conventional cell
Cell: a = 4.724 Å, b = 8.440 Å, c = 8.513 Å
Dy ×2 at 0.5000 0.0000 0.5000; neighbours 18 Fe at 3.01–3.22 Å, 2 V at 3.05 Å, 2 Dy at 4.72 Å
V ×4 at 0.5000 0.0000 0.1417; neighbours 1 V at 2.41 Å, 12 Fe at 2.59–2.91 Å, 1 Dy at 3.05 Å
Fe ×8 at 0.2500 0.7500 0.7500; neighbours 8 Fe at 2.36–2.60 Å, 2 V at 2.59 Å, 2 Dy at 3.22 Å
Fe ×4 at 0.5000 0.7209 0.0000; neighbours 8 Fe at 2.45–2.69 Å, 2 V at 2.65 Å, 2 Dy at 3.01 Å
Fe ×4 at 0.0000 0.0000 0.7271; neighbours 8 Fe at 2.43–2.69 Å, 2 V at 2.61 Å, 2 Dy at 3.05 Å
Fe ×4 at 0.0000 0.1424 0.0000; neighbours 9 Fe at 2.40–2.63 Å, 4 V at 2.91 Å, 1 Dy at 3.02 Å
Volume 169.7 Å³ per formula unit, formation energy −0.14 eV per formula unit

Dy5Ga3
Space group I4/mcm (No. 140), 32 atoms in the conventional cell
Cell: a = 7.564 Å, c = 13.977 Å
Dy ×4 at 0.5000 0.5000 0.0000; neighbours 6 Ga at 3.00–3.49 Å, 8 Dy at 3.49 Å
Dy ×16 at 0.6696 0.1696 0.1480; neighbours 5 Ga at 3.04–3.15 Å, 11 Dy at 3.33–4.14 Å
Ga ×4 at 0.5000 0.5000 0.2500; neighbours 10 Dy at 3.15–3.49 Å
Ga ×8 at 0.8774 0.3774 0.0000; neighbours 1 Ga at 2.62 Å, 8 Dy at 3.00–3.05 Å
Volume 199.9 Å³ per formula unit, formation energy −4.62 eV per formula unit

DyGa3
Space group Pm-3m (No. 221), 4 atoms in the conventional cell
Cell: a = 4.211 Å
Dy ×1 at 0.0000 0.0000 0.0000; neighbours 12 Ga at 2.98 Å, 6 Dy at 4.21 Å
Ga ×3 at 0.5000 0.5000 0.0000; neighbours 8 Ga at 2.98 Å, 4 Dy at 2.98 Å
Volume 74.7 Å³ per formula unit, formation energy −2.48 eV per formula unit

Dy3Ga5
Space group Pnma (No. 62), 32 atoms in the conventional cell
Cell: a = 11.339 Å, b = 9.611 Å, c = 6.046 Å
Dy ×4 at 0.0734 0.2500 0.8480; neighbours 9 Ga at 2.82–3.25 Å, 8 Dy at 3.69–4.20 Å
Dy ×8 at 0.3521 0.0101 0.8883; neighbours 10 Ga at 2.95–3.30 Å, 8 Dy at 3.62–4.61 Å
Ga ×8 at 0.0904 0.5525 0.8733; neighbours 4 Ga at 2.64–2.87 Å, 6 Dy at 2.92–3.21 Å
Ga ×4 at 0.2521 0.2500 0.1735; neighbours 5 Ga at 2.64–3.05 Å, 5 Dy at 2.82–3.09 Å
Ga ×4 at 0.0050 0.2500 0.3708; neighbours 4 Ga at 2.64–3.05 Å, 6 Dy at 2.98–3.25 Å
Ga ×4 at 0.3006 0.2500 0.6001; neighbours 3 Ga at 2.64 Å, 6 Dy at 2.95–3.30 Å
Volume 164.7 Å³ per formula unit, formation energy −5.99 eV per formula unit

Dy3Ga2
Space group I4/mcm (No. 140), 80 atoms in the conventional cell
Cell: a = 11.469 Å, c = 14.835 Å
Dy ×8 at 0.0000 0.5000 0.1477; neighbours 6 Ga at 2.91–3.64 Å, 12 Dy at 3.04–4.75 Å
Dy ×8 at 0.6694 0.1694 0.0000; neighbours 5 Ga at 2.99–3.45 Å, 10 Dy at 3.51–3.68 Å
Dy ×32 at 0.0667 0.2025 0.3641; neighbours 6 Ga at 2.94–3.27 Å, 10 Dy at 3.46–4.75 Å
Ga ×4 at 0.5000 0.5000 0.7500; neighbours 8 Dy at 2.97 Å
Ga ×4 at 0.0000 0.0000 0.5000; neighbours 8 Dy at 3.17 Å
Ga ×8 at 0.1180 0.6180 0.0000; neighbours 9 Dy at 2.91–3.45 Å
Ga ×16 at 0.6772 0.1772 0.2014; neighbours 1 Ga at 2.77 Å, 9 Dy at 2.98–3.64 Å
Volume 122.0 Å³ per formula unit, formation energy −3.08 eV per formula unit

DyGa2
Space group P6/mmm (No. 191), 3 atoms in the conventional cell
Cell: a = 4.194 Å, c = 4.001 Å
Dy ×1 at 0.0000 0.0000 0.0000; neighbours 12 Ga at 3.14 Å, 8 Dy at 4.00–4.19 Å
Ga ×2 at 0.3333 0.6667 0.5000; neighbours 3 Ga at 2.42 Å, 6 Dy at 3.14 Å
Volume 60.9 Å³ per formula unit, formation energy −2.26 eV per formula unit